## XPtO2 in R-3m (No. 166): X = Cr, Fe, Co and Ni (calculated, ±0.7 kcal/mol per atom)

compound	a (Å)	c (Å)	volume per formula unit (Å³)	X–O distance (Å)	energy of formation (kcal/mol)
CrPtO2	2.892	18.182	43.9	1.96	-146
FePtO2	2.921	18.360	45.2	1.99	-102
CoPtO2	2.807	17.764	40.4	1.89	-94
NiPtO2	2.853	17.915	42.1	1.94	-78


## QRh in R-3m (No. 166): Q = Fe, Co, Ni and Cu (±0.05 eV/atom)

compound,a (Å),c (Å),volume per formula unit (Å³),Q–Rh distance (Å),formation energy (eV/atom)
FeRh,2.675,12.652,26.1,2.61,-0.013
CoRh,2.624,12.607,25.1,2.59,0.042
NiRh,2.621,12.470,24.7,2.57,0.041
CuRh,2.637,12.751,25.6,2.61,0.081


## RhR in R-3m (No. 166): R = Ni, Pd and Pt (±0.05 eV per atom)

RhNi: a 2.621 Å; c 12.470 Å; R–Rh distance 2.57 Å; energy of formation 0.08 eV per formula unit. RhPd: a 2.712 Å; c 13.246 Å; R–Rh distance 2.71 Å; energy of formation 0.15 eV per formula unit. RhPt: a 2.727 Å; c 13.302 Å; R–Rh distance 2.72 Å; energy of formation -0.02 eV per formula unit.